Reaction energies between solids at 0 K (calculated)

3 Na2O + Al2Te3 ⟶ 3 Na2Te + Al2O3   -271 ± 10 kcal/mol
6 BeSe + Zr3N4 ⟶ 2 Be3N2 + 3 ZrSe2   -40 ± 15 kcal/mol
2 AgI + MgS ⟶ Ag2S + MgI2   15 ± 3 kcal/mol

* * *

3 CdO + 2 LuCl3 = 3 CdCl2 + Lu2O3   −423 ± 20 kJ/mol
BeSe + CdF2 = BeF2 + CdSe   −272 ± 14 kJ/mol